## Relaxed crystal structure (calculated, from a machine-learned potential, ±0.03 eV/atom)

### Ca2AlTiO5
Space group Cc (No. 9), 36 atoms in the conventional cell
Cell: a = 15.363 Å, b = 5.649 Å, c = 5.417 Å, β = 110.13 °
Ca ×4 at 0.1384 0.2792 0.9160
Ca ×4 at 0.8637 0.2764 0.5839
Ti ×4 at 0.7502 0.7491 0.5039
Al ×4 at 0.9988 0.8226 0.7064
O ×4 at 0.9975 0.9097 0.3835
O ×4 at 0.1036 0.3252 0.3460
O ×4 at 0.8977 0.6703 0.6794
O ×4 at 0.7683 0.0381 0.7466
O ×4 at 0.2320 0.0372 0.7611
Volume 110.3 Å³ per formula unit, formation energy -3.336 eV/atom